# Relaxed crystal structures (computed, ±3 kJ/mol per atom)

### Ba2LaNbO6
Space group Fm-3m (No. 225), 40 atoms in the conventional cell
Cell: a = 8.655 Å
Ba ×8 at 0.2500 0.7500 0.2500
La ×4 at 0.5000 0.0000 0.0000
Nb ×4 at 0.0000 0.0000 0.0000
O ×24 at 0.7708 0.0000 0.0000
Volume 162.1 Å³ per formula unit, formation energy -3184 kJ/mol
Same arrangement of atoms: Cs2HgAsCl6, Sr2LuTaO6, K2GaAuBr6, Rb2CuScF6

### Sm2SiO5
Space group P2_1/c (No. 14), 32 atoms in the conventional cell
Cell: a = 9.129 Å, b = 7.109 Å, c = 6.768 Å, β = 107.74 °
Sm ×4 at 0.3881 0.6484 0.5886
Sm ×4 at 0.0220 0.6240 0.7354
Si ×4 at 0.2980 0.0852 0.5418
O ×4 at 0.2950 0.5697 0.8604
O ×4 at 0.5934 0.7639 0.9440
O ×4 at 0.1157 0.8780 0.9504
O ×4 at 0.8843 0.8631 0.5066
O ×4 at 0.3649 0.9593 0.7497
Volume 104.6 Å³ per formula unit, formation energy -2837 kJ/mol